Relaxed crystal structures (calculated, ±0.05 eV per atom)

### Li3Co2O5
Space group C2 (No. 5), 40 atoms in the conventional cell
Cell: a = 12.212 Å, b = 2.802 Å, c = 9.416 Å, β = 100.74 °
Li ×4 at 0.5985 0.4920 0.2971; neighbours 6 O at 1.96–2.15 Å
Li ×4 at 0.6923 0.9993 0.0987; neighbours 6 O at 2.04–2.13 Å
Li ×2 at 0.5000 0.0008 0.5000; neighbours 6 O at 2.05–2.11 Å
Li ×2 at 0.0000 0.0069 0.0000; neighbours 6 O at 2.01–2.06 Å
Co ×4 at 0.5976 0.0051 0.8035; neighbours 6 O at 1.78–1.95 Å
Co ×4 at 0.7010 0.5017 0.6010; neighbours 6 O at 1.90 Å
O ×4 at 0.8400 0.5018 0.5362; neighbours 3 Co at 1.91 Å, 3 Li at 2.05–2.15 Å
O ×4 at 0.6468 0.4937 0.9317; neighbours 2 Co at 1.85–1.90 Å, 4 Li at 2.01–2.11 Å
O ×4 at 0.9385 0.0064 0.3382; neighbours 3 Co at 1.90–1.93 Å, 3 Li at 2.06–2.11 Å
O ×4 at 0.7400 0.0022 0.7384; neighbours 3 Co at 1.91–1.95 Å, 3 Li at 2.06–2.13 Å
O ×4 at 0.5394 0.9948 0.1575; neighbours 1 Co at 1.78 Å, 5 Li at 1.96–2.06 Å
Volume 79.1 Å³ per formula unit, formation energy -17.15 eV per formula unit

---

### MnAlO3
Space group P-1 (No. 2), 10 atoms in the conventional cell
Cell: a = 4.781 Å, b = 4.900 Å, c = 5.158 Å, α = 63.39 °, β = 89.18 °, γ = 62.31 °
Mn ×2 at 0.3548 0.2862 0.0580; neighbours 6 O at 1.87–2.33 Å
Al ×2 at 0.8512 0.2988 0.5470; neighbours 6 O at 1.84–1.99 Å
O ×2 at 0.2177 0.2309 0.7427; neighbours 2 Al at 1.85–1.97 Å, 2 Mn at 1.93–2.14 Å
O ×2 at 0.9176 0.8464 0.7211; neighbours 2 Al at 1.84–1.94 Å, 2 Mn at 1.87–2.33 Å
O ×2 at 0.5534 0.4972 0.7460; neighbours 2 Al at 1.90–1.99 Å, 2 Mn at 1.94–1.98 Å
Volume 46.4 Å³ per formula unit, formation energy -13.58 eV per formula unit

---

### HoGe3
Space group Cmcm (No. 63), 16 atoms in the conventional cell
Cell: a = 3.986 Å, b = 20.599 Å, c = 3.880 Å
Ho ×4 at 0.5000 0.4175 0.2500; neighbours 10 Ge at 2.92–3.21 Å, 6 Ho at 3.88–3.99 Å
Ge ×4 at 0.0000 0.1909 0.2500; neighbours 5 Ge at 2.48–2.78 Å, 2 Ho at 2.96 Å
Ge ×4 at 0.0000 0.3111 0.2500; neighbours 5 Ge at 2.48–2.78 Å, 2 Ho at 2.96 Å
Ge ×4 at 0.5000 0.0395 0.2500; neighbours 2 Ge at 2.53 Å, 6 Ho at 2.92–3.21 Å
Volume 79.7 Å³ per formula unit, formation energy -2.03 eV per formula unit